## ZOF in P4/nmm (No. 129): Z = La, Ce, Gd and Yb (computed, machine-learned potential, ±3 kJ/mol per atom)

compound  a (Å)  c (Å)  volume per formula unit (Å³)  Z–O distance (Å)  energy of formation (kJ/mol)
LaOF      4.059  5.794  47.7                          2.38              -1201
CeOF      4.011  5.720  46.0                          2.35              -1198
GdOF      3.875  5.517  41.4                          2.27              -1197
YbOF      3.767  5.355  38.0                          2.20              -1147


## MOF in R-3m (No. 166): M = La, Ce, Pr, Nd, Sm, Eu, Gd, Tb, Dy, Ho and Er (±0.03 eV per atom)

compound,a (Å),c (Å),volume per formula unit (Å³),formation energy from the elements (eV per formula unit)
LaOF,4.031,20.098,47.1,-12.46
CeOF,3.981,19.858,45.4,-12.43
PrOF,3.954,19.693,44.4,-12.37
NdOF,3.926,19.562,43.5,-12.40
SmOF,3.879,19.317,42.0,-12.38
EuOF,3.861,19.212,41.3,-11.56
GdOF,3.843,19.122,40.8,-12.45
TbOF,3.815,18.995,39.9,-12.49
DyOF,3.794,18.896,39.3,-12.51
HoOF,3.776,18.805,38.7,-12.58
ErOF,3.760,18.720,38.2,-12.61